Relaxed crystal structures (computed, from a machine-learned potential, ±0.7 kcal/mol per atom)

### YNO4
Space group Aem2 (No. 39), 24 atoms in the conventional cell
Cell: a = 9.722 Å, b = 5.409 Å, c = 5.555 Å
Y ×4 at 0.1161 0.7500 0.0464; neighbours 8 O at 2.21–2.54 Å
N ×4 at 0.6596 0.7500 0.9118; neighbours 3 O at 1.19–1.29 Å
O ×4 at 0.0000 0.5000 0.7878; neighbours 4 Y at 2.21–2.27 Å
O ×4 at 0.5562 0.7500 0.0257; neighbours 1 N at 1.19 Å
O ×8 at 0.2794 0.4491 0.8427; neighbours 1 N at 1.29 Å, 2 Y at 2.53 Å
Volume 73.0 Å³ per formula unit, formation energy -253 kcal/mol

### YN3O14
Space group P-1 (No. 2), 36 atoms in the conventional cell
Cell: a = 7.356 Å, b = 8.296 Å, c = 9.109 Å, α = 77.19 °, β = 85.07 °, γ = 64.60 °
Y ×2 at 0.8936 0.0414 0.2877; neighbours 9 O at 2.32–2.57 Å
N ×2 at 0.8074 0.1375 0.9747; neighbours 3 O at 1.24 Å
N ×2 at 0.7583 0.3200 0.4608; neighbours 3 O at 1.19–1.32 Å
N ×2 at 0.6187 0.8930 0.3544; neighbours 3 O at 1.20–1.29 Å
O ×2 at 0.7826 0.0043 0.0536; neighbours 1 N at 1.25 Å, 1 Y at 2.47 Å
O ×2 at 0.8207 0.2490 0.0413; neighbours 1 N at 1.25 Å, 1 Y at 2.45 Å
O ×2 at 0.8251 0.1546 0.8358; neighbours 1 N at 1.24 Å, 1 Y at 2.39 Å
O ×2 at 0.7047 0.3491 0.3264; neighbours 1 N at 1.26 Å, 1 Y at 2.42 Å
O ×2 at 0.8810 0.1475 0.5109; neighbours 1 N at 1.32 Å, 2 Y at 2.36 Å
O ×2 at 0.7113 0.4298 0.5375; neighbours 1 N at 1.19 Å
O ×2 at 0.8088 0.7945 0.3575; neighbours 1 N at 1.28 Å, 1 Y at 2.33 Å
O ×2 at 0.5692 0.0647 0.3392; neighbours 1 N at 1.29 Å, 1 Y at 2.32 Å
O ×2 at 0.4967 0.8317 0.3643; neighbours 1 N at 1.20 Å
O ×2 at 0.1504 0.1802 0.2321; neighbours 1 O at 1.29 Å, 1 Y at 2.57 Å
O ×2 at 0.1242 0.3170 0.2907; neighbours 2 O at 1.24–1.29 Å
O ×2 at 0.1906 0.3847 0.9172; neighbours 1 O at 1.21 Å
O ×2 at 0.3714 0.3036 0.9245; neighbours 1 O at 1.21 Å
O ×2 at 0.7668 0.6034 0.7579; neighbours 1 O at 1.24 Å
Volume 244.8 Å³ per formula unit, formation energy -262 kcal/mol

### YNO4
Space group Pcca (No. 54), 24 atoms in the conventional cell
Cell: a = 5.438 Å, b = 9.356 Å, c = 5.439 Å
Y ×4 at 0.0000 0.3800 0.7500; neighbours 8 O at 2.19–2.56 Å
N ×4 at 0.0000 0.8501 0.7500; neighbours 3 O at 1.19–1.29 Å
O ×4 at 0.0000 0.9773 0.7500; neighbours 1 N at 1.19 Å
O ×8 at 0.1415 0.7774 0.6078; neighbours 1 N at 1.29 Å, 2 Y at 2.56 Å
O ×4 at 0.2500 0.5000 0.4902; neighbours 4 Y at 2.19–2.26 Å
Volume 69.2 Å³ per formula unit, formation energy -258 kcal/mol

### Y6N8O49
Space group P1 (No. 1), 63 atoms in the conventional cell
Cell: a = 8.473 Å, b = 8.950 Å, c = 12.525 Å, α = 75.88 °, β = 80.24 °, γ = 83.64 °
Y: neighbours 7 to 10 O at 2.09–3.17 Å
N: neighbours 3 O at 1.19–1.32 Å
O: neighbours 0 to 1 N at 1.19–1.32 Å, 0 to 4 Y at 2.09–3.17 Å, 0 to 2 O at 1.21–1.48 Å
Volume 905.4 Å³ per formula unit, formation energy -1409 kcal/mol

---

Mixtures of solids and their lowest-energy products at 0 K

YN + 2 Zr → Y + Zr2N   -3 ± 8 kcal/mol
IrF4 + 4 Hg → Ir + 2 Hg2F2   -73 ± 4 kcal/mol
Bi2Te3 + Tm2Te3: no products of lower energy found
Ac2S3 + Co: no products of lower energy found
3 MgI2 + 3 Ho → 2 HoI3 + Mg3Ho   -22 ± 5 kcal/mol
NiI2 + 2 Li → Ni + 2 LiI   -107 ± 2 kcal/mol
TlF3 + VF5: no products of lower energy found
3 PuTe2 + 4 Pr → Pu + 4 PrTe + 2 PuTe   -180 ± 11 kcal/mol

---

YN + PmN: no products of lower energy found
BiCl3 + SnCl4: no products of lower energy found
3 PbS2 + SiS2 ⟶ 3 S + PbS + Pb2SiS4   -0.41 ± 0.4 eV
BeTe + Sr ⟶ Be + SrTe   -2.93 ± 0.12 eV
UN2 + 2 Sc ⟶ U + 2 ScN   -4.42 ± 0.4 eV
10 Tl2S + 5 Sn ⟶ 12 Tl + 2 Tl2Sn2S3 + Tl4SnS4   -1.00 ± 1.2 eV
PCl3 + BCl3: no products of lower energy found
2 IrCl3 + 3 Hg ⟶ 2 Ir + 3 HgCl2   -1.83 ± 0.2 eV
3 PdF4 + 4 Y ⟶ 3 Pd + 4 YF3   -54.89 ± 0.4 eV
3 NaBr + ScBr3 ⟶ Na3ScBr6   -0.43 ± 0.07 eV

---

Median bond lengths in relaxed crystals

- Y–N: neighbours 6, average length, median 2.39 Å, average length, middle 80% 2.32–2.45 Å, crystals 25, example Rb3YN6
- Zr–N: neighbours 6, average length, median 2.24 Å, average length, middle 80% 2.20–2.29 Å, crystals 39, example MnZrN2
- Nb–N: neighbours 6, average length, median 2.18 Å, average length, middle 80% 2.11–2.23 Å, crystals 29, example AlNb3N4
- Mo–N: neighbours 6, average length, median 2.11 Å, average length, middle 80% 2.10–2.13 Å, crystals 5, example MgMoN2
- Tc–N: neighbours 6, average length, median 2.11 Å, average length, middle 80% 1.98–2.15 Å, crystals 4, example TcN
- Ru–N: neighbours 6, average length, median 2.08 Å, average length, middle 80% 2.02–2.16 Å, crystals 19, example RuC8N6
- Rh–N: neighbours 6, average length, median 2.05 Å, average length, middle 80% 2.04–2.12 Å, crystals 15, example RhN3
- Cd–N: neighbours 6, average length, median 2.34 Å, average length, middle 80% 2.31–2.46 Å, crystals 33, example CdPb2N2